Polymorphs of ThIr2Si2 (computed, machine-learned potential, ±3 kJ/mol)

a) I4/mmm, 87.4 Å³ per formula unit, relative energy 83.8 kJ/mol
   Th: 8 Si at 3.24 Å, 10 Ir at 3.25–3.63 Å, 4 Th at 4.21 Å
   Si: 4 Ir at 2.40 Å, 4 Th at 3.24 Å
   Ir: 4 Si at 2.40 Å, 1 Ir at 2.61 Å, 5 Th at 3.25–3.63 Å

b) P4/nmm, 85.1 Å³ per formula unit, relative energy 0.0 kJ/mol
   Th: 9 Ir at 3.16–3.66 Å, 9 Si at 3.18–3.82 Å, 4 Th at 4.15 Å
   Si: 4 Ir at 2.42 Å, 4 Th at 3.19 Å
   Si: 5 Ir at 2.40–2.45 Å, 5 Th at 3.18–3.82 Å
   Ir: 4 Si at 2.45 Å, 4 Ir at 2.94 Å, 4 Th at 3.27 Å
   Ir: 5 Si at 2.40–2.42 Å, 5 Th at 3.16–3.66 Å

Polymorphs of K2ThF6 (±6 kJ/mol)

1) C2/c, 155.0 Å³ per formula unit, energy above the lowest 22.6 kJ/mol
   K: 8 F at 2.65–2.83 Å
   K: 8 F at 2.64–2.74 Å
   Th: 8 F at 2.25–2.43 Å
   F: 1 Th at 2.25 Å, 3 K at 2.65–2.71 Å
   F: 1 Th at 2.25 Å, 3 K at 2.64–2.69 Å
   F: 2 Th at 2.41 Å, 2 K at 2.74–2.83 Å

2) P-62m, 139.6 Å³ per formula unit, energy above the lowest 0.0 kJ/mol
   K: 9 F at 2.58–2.85 Å
   Th: 9 F at 2.28–2.41 Å
   F: 2 Th at 2.41 Å, 2 K at 2.58 Å
   F: 1 Th at 2.28 Å, 4 K at 2.85 Å

3) Immm, 155.5 Å³ per formula unit, energy above the lowest 20.3 kJ/mol
   K: 8 F at 2.66–2.77 Å
   Th: 8 F at 2.25–2.41 Å
   F: 2 Th at 2.41 Å, 2 K at 2.77 Å
   F: 1 Th at 2.25 Å, 3 K at 2.66–2.70 Å

Polymorphs of KTh6F25 (±20 kJ/mol)

1) R-3m, 494.1 Å³ per formula unit, relative energy 0.0 kJ/mol; a = 8.248 Å, c = 25.163 Å
   K: 12 F at 3.14–3.18 Å
   Th: 9 F at 2.30–2.51 Å
   F: 2 to 3 Th at 2.30–2.51 Å, 0 to 1 K at 3.14–3.18 Å

2) Cm, 494.3 Å³ per formula unit, relative energy 0.0 kJ/mol; a = 14.289 Å, b = 8.250 Å, c = 9.644 Å, β = 119.6 °
   K: 12 F at 3.08–3.22 Å
   Th: 9 F at 2.30–2.52 Å
   F: 2 to 3 Th at 2.30–2.52 Å, 0 to 1 K at 3.08–3.22 Å

Crystal structures (±4 kJ/mol per atom)

### K3Cu3Th2S7
Space group Cmcm (No. 63), 60 atoms in the conventional cell
Cell: a = 4.039 Å, b = 13.984 Å, c = 24.536 Å
K ×8 at 0.5000 0.4540 0.0615
K ×4 at 0.0000 0.4316 0.2500
Th ×8 at 0.5000 0.1904 0.3580
Cu ×8 at 0.0000 0.2364 0.4620
Cu ×4 at 0.0000 0.1595 0.2500
S ×4 at 0.0000 0.2464 0.7500
S ×8 at 0.5000 0.1397 0.0325
S ×8 at 0.0000 0.0637 0.3281
S ×8 at 0.0000 0.3199 0.3787
Volume 346.4 Å³ per formula unit, formation energy -2230 kJ/mol

### Dy2TiO5
Space group Pnma (No. 62), 32 atoms in the conventional cell
Cell: a = 7.404 Å, b = 3.601 Å, c = 15.359 Å
Dy ×4 at 0.6324 0.2500 0.0772
Dy ×4 at 0.6369 0.2500 0.7413
Ti ×4 at 0.6283 0.2500 0.4223
O ×4 at 0.5988 0.7500 0.1717
O ×4 at 0.5985 0.7500 0.4603
O ×4 at 0.5942 0.7500 0.6494
O ×4 at 0.6470 0.7500 0.9908
O ×4 at 0.7637 0.2500 0.3231
Volume 102.4 Å³ per formula unit, formation energy -2859 kJ/mol

Crystal structures (±0.07 eV per atom)

La2ThS5
Space group Pnma (No. 62), 32 atoms in the conventional cell
Cell: a = 12.028 Å, b = 8.323 Å, c = 7.575 Å
La ×8; neighbours 8 S at 2.92–3.11 Å
Th ×4; neighbours 8 S at 2.73–3.74 Å
S ×8; neighbours 2 Th at 2.73–2.81 Å, 2 La at 2.92–2.96 Å
S ×4; neighbours 1 Th at 2.82 Å, 4 La at 3.03–3.11 Å
S ×4; neighbours 1 Th at 2.90 Å, 4 La at 2.99 Å
S ×4; neighbours 2 Th at 2.86–3.74 Å, 4 La at 2.96–3.01 Å
Volume 189.6 Å³ per formula unit, formation energy -19.69 eV per formula unit

---

Pr2CdSb4
Space group P-4m2 (No. 115), 7 atoms in the conventional cell
Cell: a = 4.307 Å, c = 10.686 Å
Pr ×2; neighbours 8 Sb at 3.20–3.32 Å, 2 Cd at 3.54 Å, 4 Pr at 4.31 Å
Cd ×1; neighbours 4 Sb at 2.82 Å, 4 Pr at 3.54 Å
Sb ×1; neighbours 4 Sb at 3.05 Å, 4 Pr at 3.32 Å
Sb ×1; neighbours 4 Sb at 3.05 Å, 4 Pr at 3.32 Å
Sb ×2; neighbours 2 Cd at 2.82 Å, 4 Pr at 3.20 Å
Volume 198.2 Å³ per formula unit, formation energy -6.23 eV per formula unit

---

CaPbI4
Space group Pmn2_1 (No. 31), 24 atoms in the conventional cell
Cell: a = 4.490 Å, b = 15.651 Å, c = 13.844 Å
Ca ×2; neighbours 6 I at 3.12 Å
Ca ×2; neighbours 6 I at 3.12 Å
Pb ×2; neighbours 6 I at 3.21 Å
Pb ×2; neighbours 6 I at 3.21 Å
I ×2; neighbours 3 Pb at 3.21 Å
I ×2; neighbours 3 Ca at 3.12 Å
I ×2; neighbours 3 Ca at 3.12 Å
I ×2; neighbours 3 Pb at 3.21 Å
I ×2; neighbours 1 Ca at 3.12 Å, 2 Pb at 3.21 Å
I ×2; neighbours 1 Ca at 3.12 Å, 2 Pb at 3.21 Å
I ×2; neighbours 2 Ca at 3.13 Å, 1 Pb at 3.22 Å
I ×2; neighbours 2 Ca at 3.12 Å, 1 Pb at 3.21 Å
Volume 243.2 Å³ per formula unit, formation energy -7.36 eV per formula unit

---

Mg14NbCu
Space group Amm2 (No. 38), 32 atoms in the conventional cell
Cell: a = 9.920 Å, b = 6.245 Å, c = 10.867 Å
Mg ×2; neighbours 12 Mg at 3.12–3.17 Å
Mg ×2; neighbours 12 Mg at 3.08–3.17 Å
Mg ×4; neighbours 8 Mg at 2.95–3.23 Å, 2 Cu at 3.02–3.25 Å, 2 Nb at 3.09–3.17 Å
Mg ×4; neighbours 12 Mg at 3.09–3.22 Å
Mg ×8; neighbours 1 Cu at 2.93 Å, 10 Mg at 2.95–3.24 Å, 1 Nb at 2.96 Å
Mg ×4; neighbours 1 Cu at 2.92 Å, 11 Mg at 3.00–3.24 Å
Mg ×4; neighbours 1 Nb at 2.98 Å, 11 Mg at 3.05–3.22 Å
Nb ×2; neighbours 10 Mg at 2.96–3.17 Å, 2 Cu at 3.12 Å
Cu ×2; neighbours 10 Mg at 2.92–3.25 Å, 2 Nb at 3.12 Å
Volume 336.6 Å³ per formula unit, formation energy 1.53 eV per formula unit

---

Rb2UTe3
Space group C2/m (No. 12), 24 atoms in the conventional cell
Cell: a = 8.115 Å, b = 14.052 Å, c = 8.783 Å, β = 108.18 °
Rb ×2; neighbours 6 Te at 3.47–3.52 Å, 6 U at 4.66–4.70 Å, 6 Rb at 4.88–4.96 Å
Rb ×4; neighbours 6 Te at 3.51–3.81 Å, 8 Rb at 4.26–4.91 Å, 4 U at 4.97–5.07 Å
Rb ×2; neighbours 6 Te at 3.45–3.76 Å, 8 Rb at 4.58–4.96 Å, 4 U at 4.99 Å
U ×4; neighbours 6 Te at 3.08 Å, 9 Rb at 4.66–5.07 Å, 3 U at 4.66–4.73 Å
Te ×4; neighbours 2 U at 3.09 Å, 4 Rb at 3.45–3.66 Å
Te ×8; neighbours 2 U at 3.08 Å, 4 Rb at 3.51–3.81 Å
Volume 237.9 Å³ per formula unit, formation energy -7.31 eV per formula unit

---

UH2O4
Space group P1 (No. 1), 7 atoms in the conventional cell
Cell: a = 3.474 Å, b = 4.114 Å, c = 5.662 Å, α = 79.18 °, β = 76.60 °, γ = 88.21 °
U ×1; neighbours 7 O at 1.89–2.66 Å
H ×1; neighbours 1 O at 0.97 Å
H ×1; neighbours 1 O at 0.97 Å
O ×1; neighbours 2 H at 0.97 Å, 1 U at 2.66 Å
O ×1; neighbours 2 U at 1.91–2.39 Å
O ×1; neighbours 2 U at 1.89–2.34 Å
O ×1; neighbours 2 U at 2.10 Å
Volume 77.3 Å³ per formula unit, formation energy -15.57 eV per formula unit

---

Ba8In8O19
Space group Cm (No. 8), 70 atoms in the conventional cell
Cell: a = 8.564 Å, b = 16.495 Å, c = 8.434 Å, β = 91.75 °
Ba ×4; neighbours 8 O at 2.62–3.55 Å
Ba ×4; neighbours 9 O at 2.69–3.53 Å
Ba ×4; neighbours 9 O at 2.62–3.49 Å
Ba ×4; neighbours 9 O at 2.63–3.55 Å
In ×4; neighbours 6 O at 2.10–2.33 Å
In ×2; neighbours 3 O at 2.07–2.10 Å
In ×2; neighbours 3 O at 2.08–2.10 Å
In ×4; neighbours 6 O at 2.11–2.31 Å
In ×2; neighbours 4 O at 2.02–2.06 Å
In ×2; neighbours 4 O at 2.03–2.06 Å
O ×4; neighbours 2 In at 2.11 Å, 4 Ba at 2.75–2.83 Å
O ×4; neighbours 2 In at 2.14 Å, 4 Ba at 2.70–2.84 Å
O ×4; neighbours 2 In at 2.14 Å, 4 Ba at 2.72–2.90 Å
O ×2; neighbours 2 In at 2.05–2.10 Å, 2 Ba at 2.62 Å
O ×4; neighbours 2 In at 2.03–2.33 Å, 4 Ba at 2.62–3.55 Å
O ×4; neighbours 2 In at 2.08–2.27 Å, 4 Ba at 2.66–3.55 Å
O ×4; neighbours 2 In at 2.07–2.29 Å, 4 Ba at 2.69–3.49 Å
O ×4; neighbours 2 In at 2.02–2.31 Å, 4 Ba at 2.63–3.53 Å
O ×2; neighbours 2 In at 2.06 Å, 2 Ba at 2.63 Å
O ×4; neighbours 2 In at 2.10 Å, 4 Ba at 2.79–2.85 Å
O ×2; neighbours 2 In at 2.06–2.10 Å, 2 Ba at 2.69 Å
Volume 595.4 Å³ per formula unit, formation energy -82.78 eV per formula unit

---

Er10CoGa5
Space group Fmm2 (No. 42), 64 atoms in the conventional cell
Cell: a = 10.595 Å, b = 13.403 Å, c = 10.740 Å
Er ×8; neighbours 5 Ga at 2.97–3.12 Å, 11 Er at 3.29–4.00 Å
Er ×8; neighbours 1 Co at 2.94 Å, 4 Ga at 3.00–3.12 Å, 11 Er at 3.29–4.05 Å
Er ×16; neighbours 1 Co at 2.88 Å, 4 Ga at 2.94–3.17 Å, 11 Er at 3.36–4.05 Å
Er ×8; neighbours 1 Co at 2.91 Å, 5 Ga at 2.97–3.35 Å, 8 Er at 3.31–3.53 Å
Ga ×8; neighbours 10 Er at 3.12–3.35 Å
Ga ×4; neighbours 1 Co at 2.62 Å, 8 Er at 2.94–3.06 Å
Ga ×8; neighbours 1 Ga at 2.67 Å, 8 Er at 2.97–3.01 Å
Co ×4; neighbours 1 Ga at 2.62 Å, 8 Er at 2.88–2.94 Å
Volume 381.3 Å³ per formula unit, formation energy -8.21 eV per formula unit

Crystal structures (±4 kJ/mol per atom)

La2Th3O9
Space group I-4m2 (No. 119), 28 atoms in the conventional cell
Cell: a = 3.957 Å, c = 28.282 Å
La ×4 at 0.5000 0.5000 0.6931
Th ×4 at 0.0000 0.0000 0.4016
Th ×2 at 0.5000 0.5000 0.5000
O ×4 at 0.0000 0.5000 0.3569
O ×4 at 0.5000 0.0000 0.4480
O ×4 at 0.0000 0.5000 0.6519
O ×2 at 0.0000 0.5000 0.2500
O ×4 at 0.0000 0.5000 0.4537
Volume 221.4 Å³ per formula unit, formation energy -5427 kJ/mol

La2Th8O19
Space group P-4m2 (No. 115), 29 atoms in the conventional cell
Cell: a = 3.945 Å, c = 28.073 Å
La ×2 at 0.5000 0.0000 0.4425
Th ×2 at 0.5000 0.0000 0.6531
Th ×2 at 0.0000 0.5000 0.7523
Th ×2 at 0.5000 0.0000 0.8514
Th ×2 at 0.0000 0.5000 0.9505
O ×2 at 0.5000 0.5000 0.7008
O ×2 at 0.0000 0.0000 0.8027
O ×2 at 0.5000 0.5000 0.9006
O ×1 at 0.0000 0.0000 0.0000
O ×2 at 0.0000 0.0000 0.3925
O ×2 at 0.0000 0.0000 0.2954
O ×2 at 0.5000 0.5000 0.4004
O ×1 at 0.0000 0.0000 0.5000
O ×2 at 0.5000 0.5000 0.8010
O ×2 at 0.0000 0.0000 0.9013
O ×1 at 0.5000 0.5000 0.0000
Volume 437.0 Å³ per formula unit, formation energy -11595 kJ/mol
Same arrangement of atoms: Er2Zr8O19, Sm2Th8O19, Y2Zr8O19

Crystal structures (±1.5 kcal/mol per atom)

### Mg149Th
Space group P-6m2 (No. 187), 150 atoms in the conventional cell
Cell: a = 15.929 Å, c = 15.569 Å
Th ×1 at 0.6667 0.3333 0.0000; neighbours 12 Mg at 3.26 Å
Mg ×3 at 0.2666 0.5333 0.0000; neighbours 12 Mg at 3.16–3.19 Å
Mg ×3 at 0.4657 0.5343 0.0000; neighbours 12 Mg at 3.16–3.22 Å
Mg ×6 at 0.8697 0.5402 0.0000; neighbours 11 Mg at 3.12–3.36 Å, 1 Th at 3.27 Å
Mg ×6 at 0.0671 0.7341 0.0000; neighbours 12 Mg at 3.12–3.19 Å
Mg ×3 at 0.8686 0.7373 0.0000; neighbours 12 Mg at 3.14–3.20 Å
Mg ×3 at 0.8671 0.9336 0.0000; neighbours 12 Mg at 3.14–3.19 Å
Mg ×6 at 0.5353 0.4647 0.1641; neighbours 12 Mg at 3.14–3.24 Å
Mg ×2 at 0.3333 0.6667 0.1663; neighbours 12 Mg at 3.18–3.20 Å
Mg ×12 at 0.1322 0.4662 0.1666; neighbours 12 Mg at 3.17–3.22 Å
Mg ×6 at 0.1333 0.8667 0.1674; neighbours 12 Mg at 3.15–3.19 Å
Mg ×6 at 0.9340 0.8680 0.1678; neighbours 12 Mg at 3.15–3.19 Å
Mg ×12 at 0.9352 0.6698 0.1679; neighbours 12 Mg at 3.15–3.22 Å
Mg ×6 at 0.7353 0.4706 0.1704; neighbours 11 Mg at 3.13–3.28 Å, 1 Th at 3.26 Å
Mg ×6 at 0.4668 0.5332 0.3331; neighbours 12 Mg at 3.17–3.24 Å
Mg ×6 at 0.2668 0.5336 0.3329; neighbours 12 Mg at 3.18 Å
Mg ×12 at 0.8675 0.3336 0.3336; neighbours 12 Mg at 3.13–3.20 Å
Mg ×12 at 0.2664 0.3336 0.3339; neighbours 12 Mg at 3.16–3.19 Å
Mg ×6 at 0.8666 0.9333 0.3340; neighbours 12 Mg at 3.17–3.19 Å
Mg ×6 at 0.8669 0.7338 0.3343; neighbours 12 Mg at 3.17–3.19 Å
Mg ×2 at 0.6667 0.3333 0.3349; neighbours 12 Mg at 3.16–3.20 Å
Mg ×3 at 0.9335 0.4667 0.5000; neighbours 12 Mg at 3.18 Å
Mg ×3 at 0.7336 0.4672 0.5000; neighbours 12 Mg at 3.16–3.20 Å
Mg ×6 at 0.3336 0.4674 0.5000; neighbours 12 Mg at 3.17–3.19 Å
Mg ×1 at 0.3333 0.6667 0.5000; neighbours 12 Mg at 3.18 Å
Mg ×6 at 0.9336 0.6668 0.5000; neighbours 12 Mg at 3.17–3.19 Å
Mg ×3 at 0.1335 0.8665 0.5000; neighbours 12 Mg at 3.17–3.19 Å
Mg ×3 at 0.9334 0.8668 0.5000; neighbours 12 Mg at 3.17–3.19 Å
Volume 3421.2 Å³ per formula unit, formation energy 12 kcal/mol

### MgW4O12
Space group Pm (No. 6), 17 atoms in the conventional cell
Cell: a = 5.135 Å, b = 7.403 Å, c = 5.336 Å, β = 90.05 °
Mg ×1 at 0.0202 0.5000 0.0539; neighbours 6 O at 2.07–2.33 Å
W ×2 at 0.5034 0.7543 0.9966; neighbours 6 O at 1.88–1.98 Å
W ×2 at 0.9983 0.2463 0.5014; neighbours 6 O at 1.89–1.95 Å
O ×2 at 0.7045 0.2073 0.7077; neighbours 2 W at 1.88 Å
O ×2 at 0.7921 0.7941 0.2095; neighbours 2 W at 1.89–1.91 Å
O ×2 at 0.2834 0.3005 0.2777; neighbours 2 W at 1.92 Å, 1 Mg at 2.33 Å
O ×2 at 0.1931 0.6892 0.8028; neighbours 2 W at 1.95 Å, 1 Mg at 2.13 Å
O ×1 at 0.0917 0.0000 0.5220; neighbours 2 W at 1.89 Å
O ×1 at 0.4138 0.0000 0.0061; neighbours 2 W at 1.88 Å
O ×1 at 0.6226 0.5000 0.9876; neighbours 2 W at 1.98 Å, 1 Mg at 2.07 Å
O ×1 at 0.9146 0.5000 0.4641; neighbours 2 W at 1.94 Å, 1 Mg at 2.26 Å
Volume 202.9 Å³ per formula unit, formation energy -886 kcal/mol

### ScCuAl
Space group Amm2 (No. 38), 24 atoms in the conventional cell
Cell: a = 8.343 Å, b = 5.249 Å, c = 8.928 Å
Sc ×4 at 0.3026 0.5000 0.8334; neighbours 5 Cu at 2.91–3.10 Å, 7 Al at 3.04–3.10 Å, 4 Sc at 3.14–3.29 Å
Sc ×4 at 0.1828 0.5000 0.1664; neighbours 5 Al at 2.97–3.07 Å, 7 Cu at 3.00–3.04 Å, 4 Sc at 3.05–3.18 Å
Al ×4 at 0.2389 0.5000 0.4954; neighbours 4 Cu at 2.52–2.61 Å, 2 Al at 2.69 Å, 6 Sc at 2.97–3.07 Å
Al ×4 at 0.5000 0.7437 0.0896; neighbours 2 Cu at 2.53–2.65 Å, 4 Al at 2.56–2.69 Å, 6 Sc at 3.02–3.10 Å
Cu ×2 at 0.5000 0.5000 0.3339; neighbours 6 Al at 2.53–2.65 Å, 6 Sc at 3.04–3.10 Å
Cu ×4 at 0.0000 0.2586 0.9135; neighbours 2 Al at 2.52 Å, 4 Cu at 2.52–2.71 Å, 6 Sc at 2.91–3.01 Å
Cu ×2 at 0.0000 0.5000 0.6695; neighbours 4 Cu at 2.52–2.66 Å, 2 Al at 2.53 Å, 6 Sc at 2.92–3.04 Å
Volume 48.9 Å³ per formula unit, formation energy -28 kcal/mol

### AgGaO2
Space group R-3m (No. 166), 12 atoms in the conventional cell
Cell: a = 2.977 Å, c = 18.458 Å
Ga ×3 at 0.3333 0.6667 0.1667; neighbours 6 O at 1.99 Å
Ag ×3 at 0.0000 0.0000 0.0000; neighbours 2 O at 2.08 Å
O ×6 at 0.0000 0.0000 0.1126; neighbours 3 Ga at 1.99 Å, 1 Ag at 2.08 Å
Volume 47.2 Å³ per formula unit, formation energy -141 kcal/mol

Polymorphs of MgTh3 (±7 meV/atom)

a) I4/mmm, 121.3 Å³ per formula unit, energy above the lowest 2 meV/atom; a = 4.930 Å, c = 9.983 Å
   Th (0.000, 0.000, 0.500): 4 Mg at 3.49 Å, 12 Th at 3.51–4.93 Å
   Th (0.000, 0.500, 0.250): 14 Th at 3.49–4.99 Å, 4 Mg at 3.51 Å
   Mg (0.500, 0.500, 0.500): 12 Th at 3.49–3.51 Å
b) Pm-3m, 121.5 Å³ per formula unit, energy above the lowest 0 meV/atom; a = 4.953 Å
   Th (0.000, 0.000, 0.500): 4 Mg at 3.50 Å, 14 Th at 3.50–4.95 Å
   Mg (0.500, 0.500, 0.500): 12 Th at 3.50 Å

Polymorphs of Mg2Th

1) Fd-3m, 77.1 Å³ per formula unit, energy above the lowest 0 meV/atom
   Th: 12 Mg at 3.53 Å, 4 Th at 3.69 Å
   Mg: 6 Mg at 3.01 Å, 6 Th at 3.53 Å
2) P6_3/mmc, 77.2 Å³ per formula unit, energy above the lowest 2 meV/atom
   Th: 12 Mg at 3.52–3.55 Å, 4 Th at 3.57–3.74 Å
   Th: 12 Mg at 3.50–3.57 Å, 4 Th at 3.51–3.74 Å
   Mg: 6 Mg at 3.02 Å, 6 Th at 3.50–3.54 Å
   Mg: 6 Mg at 2.93–3.12 Å, 6 Th at 3.52–3.54 Å
   Mg: 6 Mg at 3.01 Å, 6 Th at 3.55–3.57 Å